## Crystal structure (calculated, ±5 kJ/mol per atom)

### NaLaH2S2O9
Space group P3_121 (No. 152), 45 atoms in the conventional cell
Cell: a = 7.035 Å, c = 12.884 Å
Na ×3 at 0.5258 0.5258 0.5000
La ×3 at 0.5660 0.5660 0.0000
H ×6 at 0.0438 0.1043 0.3666
S ×6 at 0.4546 0.0124 0.0867
O ×6 at 0.8831 0.5015 0.9875
O ×6 at 0.8686 0.2621 0.8482
O ×6 at 0.1344 0.6391 0.8410
O ×6 at 0.8381 0.2453 0.3602
O ×3 at 0.0000 0.0749 0.6667
Volume 184.1 Å³ per formula unit, formation energy -3068 kJ/mol


## Crystal structure (±0.03 eV/atom)

MgP2O10
Space group P1 (No. 1), 52 atoms in the conventional cell
Cell: a = 8.673 Å, b = 9.228 Å, c = 9.316 Å, α = 75.72 °, β = 73.72 °, γ = 65.90 °
Mg ×1 at 0.2103 0.3472 0.1985; neighbours 6 O at 1.96–2.50 Å
Mg ×1 at 0.8252 0.7603 0.7608; neighbours 4 O at 1.92–2.09 Å
Mg ×1 at 0.5520 0.4139 0.5608; neighbours 6 O at 1.95–2.16 Å
Mg ×1 at 0.9204 0.9846 0.9580; neighbours 5 O at 1.97–2.35 Å
P ×1 at 0.8301 0.5017 0.0799; neighbours 4 O at 1.46–1.68 Å
P ×1 at 0.9468 0.2509 0.6583; neighbours 4 O at 1.47–1.64 Å
P ×1 at 0.2109 0.9986 0.1396; neighbours 4 O at 1.47–1.66 Å
P ×1 at 0.5077 0.7841 0.6036; neighbours 4 O at 1.47–1.64 Å
P ×1 at 0.1421 0.4970 0.5736; neighbours 4 O at 1.46–1.69 Å
P ×1 at 0.5896 0.0824 0.2642; neighbours 4 O at 1.47–1.66 Å
P ×1 at 0.2280 0.6494 0.9453; neighbours 4 O at 1.47–1.71 Å
P ×1 at 0.5422 0.0976 0.8134; neighbours 4 O at 1.46–1.72 Å
O ×1 at 0.1680 0.1420 0.2075; neighbours 1 P at 1.47 Å, 1 Mg at 2.05 Å
O ×1 at 0.6391 0.7973 0.6667; neighbours 1 P at 1.48 Å, 1 Mg at 1.92 Å
O ×1 at 0.5476 0.6407 0.5369; neighbours 1 P at 1.47 Å, 1 Mg at 2.04 Å
O ×1 at 0.0902 0.9855 0.0634; neighbours 1 P at 1.47 Å, 1 Mg at 1.99 Å
O ×1 at 0.4359 0.2301 0.2540; neighbours 1 P at 1.47 Å, 1 Mg at 1.96 Å
O ×1 at 0.0120 0.6580 0.5987; neighbours 1 P at 1.48 Å, 1 Mg at 1.97 Å
O ×1 at 0.3245 0.4745 0.5170; neighbours 1 P at 1.46 Å, 1 Mg at 1.95 Å
O ×1 at 0.7235 0.0252 0.1315; neighbours 1 P at 1.47 Å, 1 Mg at 1.97 Å
O ×1 at 0.3083 0.2892 0.9722; neighbours 1 O at 1.33 Å, 1 Mg at 2.15 Å
O ×1 at 0.8101 0.9970 0.4229; neighbours 1 O at 1.33 Å
O ×1 at 0.6566 0.5379 0.2226; neighbours 1 O at 1.33 Å, 1 P at 1.68 Å
O ×1 at 0.9994 0.0941 0.7558; neighbours 1 P at 1.47 Å, 1 Mg at 1.99 Å
O ×1 at 0.1118 0.2511 0.5194; neighbours 1 O at 1.48 Å, 1 P at 1.64 Å
O ×1 at 0.7762 0.6297 0.9551; neighbours 1 P at 1.46 Å, 1 Mg at 1.95 Å
O ×1 at 0.4718 0.4604 0.7882; neighbours 1 O at 1.33 Å, 1 Mg at 2.13 Å
O ×1 at 0.9805 0.7249 0.2805; neighbours 1 O at 1.20 Å
O ×1 at 0.2662 0.5566 0.0918; neighbours 1 P at 1.47 Å, 1 Mg at 2.12 Å
O ×1 at 0.3951 0.0216 0.8781; neighbours 1 O at 1.46 Å, 1 P at 1.60 Å
O ×1 at 0.1904 0.8621 0.4048; neighbours 1 O at 1.34 Å
O ×1 at 0.7144 0.3443 0.9898; neighbours 1 O at 1.34 Å
O ×1 at 0.5445 0.9243 0.3445; neighbours 1 O at 1.46 Å, 1 P at 1.61 Å
O ×1 at 0.1174 0.3725 0.7281; neighbours 1 O at 1.47 Å, 1 P at 1.63 Å
O ×1 at 0.5149 0.1925 0.6660; neighbours 1 P at 1.46 Å, 1 Mg at 2.15 Å
O ×1 at 0.3619 0.7405 0.8748; neighbours 1 O at 1.47 Å, 1 P at 1.61 Å
O ×1 at 0.9840 0.4666 0.1373; neighbours 1 P at 1.46 Å, 1 Mg at 1.99 Å
O ×1 at 0.9368 0.3933 0.7390; neighbours 1 O at 1.47 Å, 1 P at 1.63 Å
O ×1 at 0.2749 0.8343 0.2640; neighbours 1 O at 1.34 Å, 1 P at 1.66 Å
O ×1 at 0.3236 0.8253 0.7261; neighbours 1 O at 1.47 Å, 1 P at 1.64 Å
O ×1 at 0.4271 0.9500 0.4910; neighbours 1 O at 1.46 Å, 1 P at 1.64 Å
O ×1 at 0.4075 0.9456 0.0344; neighbours 1 O at 1.46 Å, 1 P at 1.65 Å
O ×1 at 0.7837 0.3124 0.6064; neighbours 1 P at 1.47 Å, 1 Mg at 1.96 Å
O ×1 at 0.8460 0.3268 0.0495; neighbours 1 O at 1.34 Å, 1 P at 1.65 Å
O ×1 at 0.0837 0.4216 0.4586; neighbours 1 O at 1.48 Å, 1 P at 1.69 Å, 1 Mg at 2.50 Å
O ×1 at 0.6713 0.1198 0.3856; neighbours 1 O at 1.33 Å, 1 P at 1.66 Å
O ×1 at 0.3005 0.5160 0.8199; neighbours 1 O at 1.33 Å, 1 P at 1.71 Å
O ×1 at 0.7162 0.9807 0.8398; neighbours 1 P at 1.50 Å, 2 Mg at 2.09–2.35 Å
O ×1 at 0.4794 0.2290 0.9397; neighbours 1 O at 1.33 Å, 1 P at 1.72 Å
O ×1 at 0.0518 0.7523 0.9175; neighbours 1 P at 1.49 Å, 1 Mg at 2.05 Å
O ×1 at 0.6959 0.4122 0.3302; neighbours 1 O at 1.33 Å, 1 Mg at 2.16 Å
O ×1 at 0.8519 0.6942 0.3345; neighbours 1 O at 1.20 Å
Volume 161.5 Å³ per formula unit, formation energy -1.517 eV/atom